## Relaxed crystal structures (computed, ±0.03 eV per atom)

### MgFe6O8F4
Space group P1 (No. 1), 19 atoms in the conventional cell
Cell: a = 5.013 Å, b = 5.159 Å, c = 9.136 Å, α = 92.97 °, β = 99.45 °, γ = 103.13 °
Mg ×1 at 0.5933 0.2544 0.9513
Fe ×1 at 0.0488 0.9353 0.9947
Fe ×1 at 0.0414 0.0437 0.6646
Fe ×1 at 0.9335 0.0023 0.3487
Fe ×1 at 0.4944 0.6828 0.7772
Fe ×1 at 0.3503 0.5086 0.2172
Fe ×1 at 0.5893 0.4243 0.5078
O ×1 at 0.8104 0.1815 0.5030
O ×1 at 0.2867 0.2848 0.0503
O ×1 at 0.3554 0.3375 0.6892
O ×1 at 0.2522 0.2946 0.3635
O ×1 at 0.7401 0.6444 0.9480
O ×1 at 0.7407 0.7303 0.6422
O ×1 at 0.6940 0.6590 0.3300
O ×1 at 0.2745 0.9025 0.8445
F ×1 at 0.8435 0.1386 0.8372
F ×1 at 0.7914 0.0993 0.1329
F ×1 at 0.1722 0.8018 0.1879
F ×1 at 0.1824 0.8660 0.5096
Volume 226.0 Å³ per formula unit, formation energy -37.53 eV per formula unit

### MgFe10O16F4
Space group P1 (No. 1), 31 atoms in the conventional cell
Cell: a = 4.809 Å, b = 5.456 Å, c = 12.404 Å, α = 78.85 °, β = 89.94 °, γ = 89.70 °
Mg ×1 at 0.4917 0.8997 0.9012
Fe ×1 at 0.4750 0.4267 0.0141
Fe ×1 at 0.5194 0.8862 0.4094
Fe ×1 at 0.5249 0.6581 0.2124
Fe ×1 at 0.4805 0.0974 0.6039
Fe ×1 at 0.4679 0.3576 0.7890
Fe ×1 at 0.0228 0.4093 0.3956
Fe ×1 at 0.9964 0.8400 0.7959
Fe ×1 at 0.9792 0.1962 0.2043
Fe ×1 at 0.0251 0.6363 0.5893
Fe ×1 at 0.9687 0.0115 0.0041
O ×1 at 0.1871 0.4437 0.2522
O ×1 at 0.1590 0.0967 0.8658
O ×1 at 0.1843 0.8708 0.6628
O ×1 at 0.1528 0.2462 0.0653
O ×1 at 0.1937 0.6770 0.4522
O ×1 at 0.3321 0.1665 0.4675
O ×1 at 0.3136 0.3722 0.6501
O ×1 at 0.3262 0.5975 0.8662
O ×1 at 0.6967 0.6240 0.3478
O ×1 at 0.6530 0.0417 0.7462
O ×1 at 0.6777 0.4161 0.1425
O ×1 at 0.6543 0.2126 0.9384
O ×1 at 0.6889 0.8534 0.5511
O ×1 at 0.8252 0.9272 0.1433
O ×1 at 0.8409 0.7462 0.9501
O ×1 at 0.8321 0.1262 0.3378
F ×1 at 0.3418 0.7692 0.0538
F ×1 at 0.3302 0.9509 0.2561
F ×1 at 0.8249 0.3471 0.5454
F ×1 at 0.8199 0.5423 0.7444
Volume 319.3 Å³ per formula unit, formation energy -52.90 eV per formula unit

### MgFe6O6F6
Space group P1 (No. 1), 19 atoms in the conventional cell
Cell: a = 4.819 Å, b = 5.677 Å, c = 7.639 Å, α = 96.57 °, β = 90.00 °, γ = 91.35 °
Mg ×1 at 0.4954 0.3233 0.3173
Fe ×1 at 0.4640 0.8396 0.3349
Fe ×1 at 0.5844 0.5200 0.9822
Fe ×1 at 0.4610 0.1732 0.6755
Fe ×1 at 0.0025 0.3265 0.3346
Fe ×1 at 0.0376 0.6540 0.6659
Fe ×1 at 0.9689 0.0061 0.0324
O ×1 at 0.2445 0.3881 0.5467
O ×1 at 0.2229 0.0634 0.2242
O ×1 at 0.2870 0.8841 0.5747
O ×1 at 0.7295 0.4500 0.7598
O ×1 at 0.7119 0.7938 0.1163
O ×1 at 0.7608 0.2923 0.1176
F ×1 at 0.2149 0.7161 0.9013
F ×1 at 0.2849 0.2295 0.9021
F ×1 at 0.2772 0.5414 0.2059
F ×1 at 0.7126 0.1245 0.4554
F ×1 at 0.8080 0.9521 0.7824
F ×1 at 0.7597 0.6028 0.4374
Volume 207.6 Å³ per formula unit, formation energy -39.05 eV per formula unit

### MgFe6O7F5
Space group P1 (No. 1), 19 atoms in the conventional cell
Cell: a = 4.829 Å, b = 5.655 Å, c = 7.599 Å, α = 82.84 °, β = 87.43 °, γ = 84.97 °
Mg ×1 at 0.4937 0.0006 0.9991
Fe ×1 at 0.5188 0.8063 0.6276
Fe ×1 at 0.5205 0.4920 0.0018
Fe ×1 at 0.4985 0.2001 0.3561
Fe ×1 at 0.0364 0.3369 0.6898
Fe ×1 at 0.9687 0.6620 0.2989
Fe ×1 at 0.9851 0.0221 0.0068
O ×1 at 0.7650 0.7244 0.0873
O ×1 at 0.6993 0.2116 0.1183
O ×1 at 0.7069 0.5373 0.7640
O ×1 at 0.7223 0.8800 0.4217
O ×1 at 0.2917 0.1172 0.5689
O ×1 at 0.2875 0.4696 0.2311
O ×1 at 0.2330 0.2787 0.9017
F ×1 at 0.8007 0.3823 0.4425
F ×1 at 0.7568 0.0406 0.7788
F ×1 at 0.2828 0.7924 0.8872
F ×1 at 0.2393 0.9488 0.2171
F ×1 at 0.2067 0.6210 0.5598
Volume 205.0 Å³ per formula unit, formation energy -38.19 eV per formula unit

### MgFe6O11F
Space group Pm (No. 6), 19 atoms in the conventional cell
Cell: a = 6.829 Å, b = 2.825 Å, c = 10.861 Å, β = 105.56 °
Mg ×1 at 0.6677 0.5000 0.8334
Fe ×1 at 0.0357 0.0000 0.0268
Fe ×1 at 0.5011 0.5000 0.0386
Fe ×1 at 0.3004 0.0000 0.6391
Fe ×1 at 0.1472 0.5000 0.3350
Fe ×1 at 0.8334 0.5000 0.6277
Fe ×1 at 0.6872 0.0000 0.3344
O ×1 at 0.3139 0.0000 0.0304
O ×1 at 0.0208 0.0000 0.6336
O ×1 at 0.6488 0.0000 0.9690
O ×1 at 0.3649 0.5000 0.7545
O ×1 at 0.2901 0.5000 0.5252
O ×1 at 0.9703 0.5000 0.9115
O ×1 at 0.6874 0.0000 0.6982
O ×1 at 0.0493 0.5000 0.1408
O ×1 at 0.6998 0.5000 0.4529
O ×1 at 0.6267 0.5000 0.2138
O ×1 at 0.9753 0.0000 0.3472
F ×1 at 0.3500 0.0000 0.3193
Volume 201.9 Å³ per formula unit, formation energy -31.21 eV per formula unit

### MgFe6O9F3
Space group P1 (No. 1), 19 atoms in the conventional cell
Cell: a = 5.598 Å, b = 5.816 Å, c = 6.942 Å, α = 72.06 °, β = 73.88 °, γ = 82.68 °
Mg ×1 at 0.3243 0.8174 0.6624
Fe ×1 at 0.7063 0.6366 0.8484
Fe ×1 at 0.7236 0.6186 0.3287
Fe ×1 at 0.3796 0.2781 0.6794
Fe ×1 at 0.3298 0.3311 0.1709
Fe ×1 at 0.9265 0.0595 0.4929
Fe ×1 at 0.9282 0.0677 0.0072
O ×1 at 0.8777 0.8968 0.3065
O ×1 at 0.2244 0.2291 0.9698
O ×1 at 0.5857 0.5586 0.6250
O ×1 at 0.0864 0.0920 0.7070
O ×1 at 0.7691 0.7646 0.0449
O ×1 at 0.4552 0.4311 0.3690
O ×1 at 0.6080 0.9999 0.6769
O ×1 at 0.9823 0.3714 0.3229
O ×1 at 0.6777 0.3124 0.0068
F ×1 at 0.3192 0.9873 0.3656
F ×1 at 0.0434 0.6504 0.6694
F ×1 at 0.3266 0.6711 0.9687
Volume 206.4 Å³ per formula unit, formation energy -36.59 eV per formula unit

### MgFe6O6F6
Space group P1 (No. 1), 19 atoms in the conventional cell
Cell: a = 4.953 Å, b = 5.147 Å, c = 8.596 Å, α = 88.28 °, β = 88.39 °, γ = 84.96 °
Mg ×1 at 0.4992 0.9970 0.9867
Fe ×1 at 0.9914 0.7924 0.0407
Fe ×1 at 0.0512 0.0936 0.3393
Fe ×1 at 0.0595 0.0605 0.6809
Fe ×1 at 0.4649 0.5238 0.8188
Fe ×1 at 0.5694 0.4242 0.1811
Fe ×1 at 0.4151 0.5481 0.5016
O ×1 at 0.1915 0.8668 0.5023
O ×1 at 0.2189 0.8522 0.8545
O ×1 at 0.2606 0.3518 0.6709
O ×1 at 0.2859 0.3613 0.3287
O ×1 at 0.6758 0.6338 0.0023
O ×1 at 0.7952 0.1114 0.1656
F ×1 at 0.2870 0.8737 0.1780
F ×1 at 0.2984 0.3307 0.0127
F ×1 at 0.6771 0.6767 0.6509
F ×1 at 0.7115 0.6312 0.3358
F ×1 at 0.7274 0.1622 0.8258
F ×1 at 0.7923 0.2086 0.5092
Volume 218.2 Å³ per formula unit, formation energy -39.79 eV per formula unit